## BaCu2S2 polymorphs (computed, ±0.8 kcal/mol)

a) I4/mmm, 94.5 Å³ per formula unit, relative energy 1.0 kcal/mol; a = 3.878 Å, c = 12.567 Å
   Ba (0.500, 0.500, 0.500): 8 S at 3.24 Å
   Cu (0.500, 0.000, 0.750): 4 S at 2.40 Å
   S (0.000, 0.000, 0.637): 4 Cu at 2.40 Å, 4 Ba at 3.24 Å
b) Pnma, 95.7 Å³ per formula unit, relative energy 0.0 kcal/mol; a = 9.194 Å, b = 4.029 Å, c = 10.330 Å
   Ba (0.260, 0.750, 0.177): 8 S at 3.08–3.93 Å
   Cu (0.083, 0.250, 0.956): 4 S at 2.38–2.46 Å
   Cu (0.557, 0.250, 0.113): 4 S at 2.34–2.53 Å
   S (0.158, 0.750, 0.461): 4 Cu at 2.34–2.53 Å, 4 Ba at 3.08–3.93 Å
   S (0.981, 0.250, 0.168): 4 Cu at 2.37–2.46 Å, 4 Ba at 3.26–3.28 Å

* * *

## BaCu2Se2 polymorphs

1) Pnma, 106.9 Å³ per formula unit, relative energy 0.0 kcal/mol
   Ba: 8 Se at 3.20–4.10 Å
   Cu: 4 Se at 2.48–2.55 Å
   Cu: 4 Se at 2.44–2.62 Å
   Se: 4 Cu at 2.44–2.62 Å, 4 Ba at 3.20–4.10 Å
   Se: 4 Cu at 2.46–2.55 Å, 4 Ba at 3.38 Å

2) I4/mmm, 105.7 Å³ per formula unit, relative energy 2.6 kcal/mol
   Ba: 8 Se at 3.35 Å
   Cu: 4 Se at 2.51 Å
   Se: 4 Cu at 2.51 Å, 4 Ba at 3.35 Å

* * *

## BaCuFeF7 polymorphs (±6 kJ/mol)

a) Cc, 129.3 Å³ per formula unit, energy above the lowest 11.0 kJ/mol; a = 10.676 Å, b = 9.966 Å, c = 5.556 Å, β = 118.9 °
   Ba: 12 F at 2.66–3.16 Å
   Fe: 6 F at 1.86–1.97 Å
   Cu: 5 F at 1.85–2.10 Å
   F: 0 to 2 Fe at 1.86–1.97 Å, 0 to 2 Cu at 1.85–2.10 Å, 1 to 2 Ba at 2.66–3.16 Å
b) C2, 128.8 Å³ per formula unit, energy above the lowest 0.0 kJ/mol; a = 10.638 Å, b = 9.896 Å, c = 5.580 Å, β = 118.7 °
   Ba: 12 F at 2.67–3.09 Å
   Fe: 6 F at 1.87–1.98 Å
   Cu: 6 F at 1.84–2.25 Å
   F: 0 to 2 Cu at 1.84–2.25 Å, 1 to 2 Ba at 2.67–3.09 Å, 0 to 2 Fe at 1.87–1.98 Å

* * *

## BaCuS2 polymorphs (±3 kJ/mol)

A) P4/mmm, 94.9 Å³ per formula unit, energy above the lowest 42.8 kJ/mol
   Ba: 8 S at 3.18 Å
   Cu: 4 S at 2.36 Å
   S: 2 Cu at 2.36 Å, 4 Ba at 3.18 Å

B) I-4m2, 87.1 Å³ per formula unit, energy above the lowest 54.6 kJ/mol
   Ba: 10 S at 3.24–3.83 Å
   Cu: 4 S at 2.31 Å
   S: 2 Cu at 2.31 Å, 5 Ba at 3.24–3.83 Å

C) Cmcm, 96.1 Å³ per formula unit, energy above the lowest 25.1 kJ/mol
   Ba: 8 S at 3.15–3.24 Å
   Cu: 4 S at 2.33 Å
   S: 2 Cu at 2.33 Å, 4 Ba at 3.15–3.24 Å

D) P4/nmm, 88.8 Å³ per formula unit, energy above the lowest 0.0 kJ/mol
   Ba: 9 S at 3.09–3.55 Å
   Cu: 5 S at 2.32–2.38 Å
   S: 4 Cu at 2.38 Å, 4 Ba at 3.55 Å
   S: 1 Cu at 2.32 Å, 5 Ba at 3.09–3.16 Å